Relaxed crystal structures (computed, from a machine-learned potential, ±1.5 kcal/mol per atom)

### MgU2H20P2O22
Space group P2_1/c (No. 14), 94 atoms in the conventional cell
Cell: a = 6.886 Å, b = 19.770 Å, c = 9.674 Å, β = 134.44 °
Mg ×2 at 0.5000 0.0000 0.0000; neighbours 6 O at 2.03–2.15 Å
U ×4 at 0.9650 0.7075 0.0136; neighbours 6 O at 1.78–2.30 Å
P ×4 at 0.5340 0.2517 0.4810; neighbours 4 O at 1.53 Å
H ×4 at 0.6554 0.5636 0.1348; neighbours 1 O at 0.97 Å
H ×4 at 0.0529 0.5345 0.1399; neighbours 1 O at 0.97 Å
H ×4 at 0.8544 0.4243 0.5428; neighbours 1 O at 0.98 Å
H ×4 at 0.5777 0.3864 0.3874; neighbours 1 O at 0.98 Å
H ×4 at 0.7294 0.3835 0.1275; neighbours 1 O at 0.97 Å
H ×4 at 0.6724 0.5816 0.3737; neighbours 1 O at 0.98 Å
H ×4 at 0.0259 0.9727 0.3058; neighbours 1 O at 0.97 Å
H ×4 at 0.6896 0.4305 0.2346; neighbours 1 O at 0.97 Å
H ×4 at 0.7719 0.6331 0.2226; neighbours 1 O at 0.97 Å
H ×4 at 0.5176 0.6252 0.4049; neighbours 1 O at 0.97 Å
O ×4 at 0.5779 0.7989 0.1876; neighbours 1 P at 1.54 Å, 1 U at 2.30 Å
O ×4 at 0.9599 0.6172 0.0188; neighbours 1 U at 1.79 Å
O ×4 at 0.9694 0.7976 0.0089; neighbours 1 U at 1.78 Å
O ×4 at 0.7858 0.5862 0.2595; neighbours 2 H at 0.97 Å
O ×4 at 0.6958 0.4301 0.1374; neighbours 2 H at 0.97 Å
O ×4 at 0.6606 0.4313 0.4277; neighbours 2 H at 0.98 Å, 1 Mg at 2.15 Å
O ×4 at 0.7451 0.2976 0.0270; neighbours 1 P at 1.54 Å, 1 U at 2.29 Å
O ×4 at 0.6003 0.5810 0.4319; neighbours 2 H at 0.97 Å, 1 Mg at 2.03 Å
O ×4 at 0.8744 0.9959 0.2744; neighbours 2 H at 0.97 Å, 1 Mg at 2.03 Å
O ×4 at 0.6631 0.2038 0.1576; neighbours 1 P at 1.53 Å, 1 U at 2.30 Å
O ×4 at 0.6989 0.7093 0.0747; neighbours 1 P at 1.53 Å, 1 U at 2.28 Å
Volume 470.1 Å³ per formula unit, formation energy -1978 kcal/mol

### BaPd2Bi2
Space group P2_1/m (No. 11), 10 atoms in the conventional cell
Cell: a = 4.908 Å, b = 4.842 Å, c = 10.644 Å, β = 91.32 °
Ba ×2 at 0.7421 0.2500 0.2423; neighbours 9 Pd at 3.31–4.08 Å, 9 Bi at 3.61–3.85 Å, 4 Ba at 4.84–4.91 Å
Bi ×2 at 0.7874 0.2500 0.8813; neighbours 5 Pd at 2.72–2.81 Å, 5 Ba at 3.61–3.85 Å
Bi ×2 at 0.7495 0.7500 0.4990; neighbours 4 Pd at 2.77–2.79 Å, 4 Bi at 3.44 Å, 4 Ba at 3.65–3.70 Å
Pd ×2 at 0.2447 0.7500 0.3746; neighbours 5 Bi at 2.73–2.79 Å, 5 Ba at 3.71–4.08 Å
Pd ×2 at 0.6960 0.7500 0.9988; neighbours 4 Bi at 2.72–2.81 Å, 2 Pd at 3.09 Å, 4 Ba at 3.31–3.81 Å
Volume 126.4 Å³ per formula unit, formation energy -85 kcal/mol

### ZrO2
Space group Pnma (No. 62), 12 atoms in the conventional cell
Cell: a = 10.316 Å, b = 3.459 Å, c = 3.773 Å
Zr ×4 at 0.8806 0.7500 0.2496; neighbours 8 O at 2.07–2.95 Å
O ×4 at 0.2169 0.7500 0.8928; neighbours 4 Zr at 2.07–2.95 Å
O ×4 at 0.4739 0.7500 0.7594; neighbours 4 Zr at 2.09–2.29 Å
Volume 33.7 Å³ per formula unit, formation energy -261 kcal/mol

### Cr4GaS8
Space group F-43m (No. 216), 52 atoms in the conventional cell
Cell: a = 9.770 Å
Cr ×16 at 0.6335 0.8665 0.3665; neighbours 6 S at 2.33–2.45 Å
Ga ×4 at 0.2500 0.2500 0.7500; neighbours 4 S at 2.27 Å
S ×16 at 0.3844 0.1156 0.6156; neighbours 1 Ga at 2.27 Å, 3 Cr at 2.45 Å
S ×16 at 0.8719 0.6281 0.1281; neighbours 3 Cr at 2.33 Å
Volume 233.1 Å³ per formula unit, formation energy -259 kcal/mol


Relaxed crystal structures (±0.05 eV per atom)

Cr5NiAs3
Space group Amm2 (No. 38), 18 atoms in the conventional cell
Cell: a = 3.604 Å, b = 11.001 Å, c = 6.262 Å
Cr ×2 at 0.5000 0.5000 0.0979; neighbours 5 As at 2.62–2.65 Å, 2 Ni at 2.79 Å, 8 Cr at 2.84–3.39 Å
Cr ×4 at 0.5000 0.7075 0.6974; neighbours 5 As at 2.55–2.63 Å, 8 Cr at 2.82–3.39 Å, 2 Ni at 2.93 Å
Cr ×4 at 0.0000 0.8773 0.8735; neighbours 4 As at 2.42–2.44 Å, 7 Cr at 2.70–2.87 Å, 1 Ni at 2.76 Å
Ni ×2 at 0.0000 0.5000 0.7575; neighbours 4 As at 2.35 Å, 8 Cr at 2.76–2.93 Å
As ×4 at 0.0000 0.8341 0.4935; neighbours 1 Ni at 2.35 Å, 8 Cr at 2.43–2.65 Å
As ×2 at 0.5000 0.0000 0.0157; neighbours 2 Ni at 2.35 Å, 7 Cr at 2.42–2.62 Å
Volume 124.1 Å³ per formula unit, formation energy -1.49 eV per formula unit

---

YPdTl
Space group P-62m (No. 189), 9 atoms in the conventional cell
Cell: a = 7.727 Å, c = 3.723 Å
Y ×3 at 0.0000 0.5997 0.5000; neighbours 5 Pd at 3.01–3.09 Å, 6 Tl at 3.16–3.31 Å, 6 Y at 3.72–4.09 Å
Tl ×3 at 0.0000 0.2693 0.0000; neighbours 4 Pd at 2.79–2.86 Å, 6 Y at 3.16–3.31 Å, 2 Tl at 3.60 Å
Pd ×2 at 0.3333 0.6667 0.0000; neighbours 3 Tl at 2.86 Å, 6 Y at 3.01 Å
Pd ×1 at 0.0000 0.0000 0.5000; neighbours 6 Tl at 2.79 Å, 3 Y at 3.09 Å
Volume 64.2 Å³ per formula unit, formation energy -2.48 eV per formula unit

---

Fe3MoC11SeS3O11
Space group P2_1/c (No. 14), 120 atoms in the conventional cell
Cell: a = 10.651 Å, b = 17.259 Å, c = 12.809 Å, β = 122.71 °
Fe ×4 at 0.1388 0.9282 0.3290; neighbours 3 C at 1.79–1.81 Å, 2 S at 2.24–2.26 Å, 1 Mo at 2.74 Å
Fe ×4 at 0.0097 0.7700 0.3980; neighbours 3 C at 1.79 Å, 2 S at 2.24–2.27 Å, 1 Mo at 2.72 Å
Fe ×4 at 0.4739 0.8644 0.8073; neighbours 3 C at 1.78–1.81 Å, 1 S at 2.25 Å, 1 Se at 2.34 Å
Mo ×4 at 0.2617 0.6472 0.0517; neighbours 2 C at 2.03 Å, 3 S at 2.41–2.45 Å, 1 Se at 2.57 Å, 2 Fe at 2.72–2.74 Å
C ×4 at 0.0610 0.2558 0.0043; neighbours 1 O at 1.14 Å, 1 Fe at 1.79 Å
C ×4 at 0.8521 0.5289 0.1284; neighbours 1 O at 1.14 Å, 1 Fe at 1.81 Å
C ×4 at 0.4365 0.8894 0.5428; neighbours 1 O at 1.14 Å, 1 Mo at 2.03 Å
C ×4 at 0.5416 0.5976 0.4606; neighbours 1 O at 1.14 Å, 1 Fe at 1.81 Å
C ×4 at 0.5236 0.7658 0.8562; neighbours 1 O at 1.14 Å, 1 Fe at 1.79 Å
C ×4 at 0.0205 0.0665 0.8264; neighbours 1 O at 1.14 Å, 1 Fe at 1.79 Å
C ×4 at 0.6394 0.6168 0.3090; neighbours 1 O at 1.14 Å, 1 Fe at 1.78 Å
C ×4 at 0.6506 0.2443 0.9050; neighbours 1 O at 1.14 Å, 1 Mo at 2.03 Å
C ×4 at 0.2752 0.5607 0.7876; neighbours 1 O at 1.14 Å, 1 Fe at 1.81 Å
C ×4 at 0.9439 0.3311 0.5884; neighbours 1 O at 1.14 Å, 1 Fe at 1.80 Å
C ×4 at 0.1692 0.2350 0.7458; neighbours 1 O at 1.14 Å, 1 Fe at 1.80 Å
Se ×4 at 0.2184 0.6374 0.2303; neighbours 1 S at 2.19 Å, 1 Fe at 2.34 Å, 1 Mo at 2.57 Å
S ×4 at 0.9890 0.4004 0.0814; neighbours 2 Fe at 2.26 Å, 1 Mo at 2.41 Å
S ×4 at 0.1742 0.7998 0.3464; neighbours 2 Fe at 2.24 Å, 1 Mo at 2.44 Å
S ×4 at 0.3179 0.9615 0.6939; neighbours 1 Se at 2.19 Å, 1 Fe at 2.25 Å, 1 Mo at 2.45 Å
O ×4 at 0.8498 0.5924 0.1027; neighbours 1 C at 1.14 Å
O ×4 at 0.5377 0.5885 0.0429; neighbours 1 C at 1.14 Å
O ×4 at 0.7132 0.7624 0.1674; neighbours 1 C at 1.14 Å
O ×4 at 0.3961 0.6828 0.6116; neighbours 1 C at 1.14 Å
O ×4 at 0.9148 0.1044 0.0780; neighbours 1 C at 1.14 Å
O ×4 at 0.7480 0.8934 0.8130; neighbours 1 C at 1.14 Å
O ×4 at 0.1225 0.4349 0.4254; neighbours 1 C at 1.14 Å
O ×4 at 0.5854 0.9256 0.0576; neighbours 1 C at 1.14 Å
O ×4 at 0.5577 0.7034 0.8889; neighbours 1 C at 1.14 Å
O ×4 at 0.1086 0.2563 0.4446; neighbours 1 C at 1.14 Å
O ×4 at 0.6400 0.4446 0.2403; neighbours 1 C at 1.14 Å
Volume 495.3 Å³ per formula unit, formation energy -21.50 eV per formula unit

---

Mg14CuSb
Space group Amm2 (No. 38), 32 atoms in the conventional cell
Cell: a = 10.084 Å, b = 6.398 Å, c = 10.830 Å
Mg ×2 at 0.0000 0.5000 0.6645; neighbours 12 Mg at 3.12–3.20 Å
Mg ×2 at 0.0000 0.0000 0.6641; neighbours 12 Mg at 3.10–3.25 Å
Mg ×4 at 0.5000 0.2509 0.9054; neighbours 1 Cu at 2.88 Å, 8 Mg at 3.04–3.21 Å, 2 Sb at 3.08–3.21 Å
Mg ×4 at 0.0000 0.2520 0.9177; neighbours 12 Mg at 3.10–3.23 Å
Mg ×8 at 0.2641 0.2404 0.0859; neighbours 1 Sb at 3.02 Å, 1 Cu at 3.03 Å, 10 Mg at 3.08–3.32 Å
Mg ×4 at 0.2554 0.5000 0.8322; neighbours 1 Cu at 2.94 Å, 11 Mg at 3.04–3.21 Å
Mg ×4 at 0.2470 0.0000 0.8356; neighbours 11 Mg at 3.10–3.20 Å, 1 Sb at 3.16 Å
Cu ×2 at 0.5000 0.5000 0.6839; neighbours 8 Mg at 2.88–3.03 Å, 2 Sb at 3.21 Å
Sb ×2 at 0.5000 0.0000 0.6631; neighbours 10 Mg at 3.02–3.21 Å, 2 Cu at 3.21 Å
Volume 349.3 Å³ per formula unit, formation energy -0.16 eV per formula unit

---

Gd2Fe14B
Space group P4_2/mnm (No. 136), 68 atoms in the conventional cell
Cell: a = 8.712 Å, c = 11.999 Å
Gd ×4 at 0.2308 0.7692 0.5000; neighbours 16 Fe at 3.01–3.21 Å, 2 B at 3.23 Å, 2 Gd at 3.76 Å
Gd ×4 at 0.6439 0.6439 0.5000; neighbours 1 B at 2.85 Å, 16 Fe at 3.04–3.35 Å, 3 Gd at 3.55–3.76 Å
Fe ×4 at 0.0000 0.5000 0.5000; neighbours 8 Fe at 2.45–2.55 Å, 4 Gd at 3.09–3.35 Å
Fe ×4 at 0.5000 0.5000 0.1157; neighbours 2 B at 2.07 Å, 9 Fe at 2.47–2.78 Å, 2 Gd at 3.16 Å
Fe ×8 at 0.1824 0.8176 0.2540; neighbours 12 Fe at 2.62–2.76 Å, 2 Gd at 3.01–3.08 Å
Fe ×8 at 0.4024 0.5976 0.2988; neighbours 9 Fe at 2.36–2.76 Å, 3 Gd at 3.21–3.23 Å
Fe ×16 at 0.1410 0.5369 0.3253; neighbours 10 Fe at 2.36–2.63 Å, 2 Gd at 3.02–3.22 Å
Fe ×16 at 0.9336 0.7246 0.3722; neighbours 1 B at 2.08 Å, 10 Fe at 2.44–3.07 Å, 2 Gd at 3.03 Å
B ×4 at 0.8750 0.8750 0.5000; neighbours 6 Fe at 2.07 Å, 3 Gd at 2.85–3.23 Å
Volume 227.7 Å³ per formula unit, formation energy -1.00 eV per formula unit

---

NdMn12
Space group I4/mmm (No. 139), 26 atoms in the conventional cell
Cell: a = 8.614 Å, c = 4.725 Å
Nd ×2 at 0.0000 0.0000 0.0000; neighbours 20 Mn at 3.07–3.27 Å, 2 Nd at 4.72 Å
Mn ×8 at 0.7275 0.5000 0.0000; neighbours 10 Mn at 2.46–2.77 Å, 2 Nd at 3.07 Å
Mn ×8 at 0.7500 0.7500 0.7500; neighbours 10 Mn at 2.36–2.64 Å, 2 Nd at 3.27 Å
Mn ×8 at 0.8634 0.5000 0.5000; neighbours 13 Mn at 2.35–2.89 Å, 1 Nd at 3.13 Å
Volume 175.3 Å³ per formula unit, formation energy 0.21 eV per formula unit

---

MgU2O6
Space group C2/c (No. 15), 36 atoms in the conventional cell
Cell: a = 6.431 Å, b = 10.855 Å, c = 6.469 Å, β = 108.59 °
Mg ×4 at 0.0000 0.4201 0.7500; neighbours 8 O at 2.17–2.44 Å
U ×4 at 0.0000 0.7431 0.7500; neighbours 8 O at 2.21–2.30 Å
U ×4 at 0.0000 0.0861 0.7500; neighbours 8 O at 2.16–2.32 Å
O ×8 at 0.1268 0.2617 0.6251; neighbours 1 Mg at 2.17 Å, 3 U at 2.28–2.32 Å
O ×8 at 0.6002 0.4100 0.6100; neighbours 3 U at 2.21–2.29 Å, 1 Mg at 2.44 Å
O ×8 at 0.1456 0.5786 0.6452; neighbours 2 U at 2.16–2.22 Å, 2 Mg at 2.17–2.43 Å
Volume 107.0 Å³ per formula unit, formation energy -30.71 eV per formula unit

---

MgDy4S7
Space group Cm (No. 8), 24 atoms in the conventional cell
Cell: a = 12.531 Å, b = 3.785 Å, c = 11.383 Å, β = 105.45 °
Dy ×2 at 0.8077 0.5000 0.2062; neighbours 8 S at 2.70–3.55 Å
Dy ×2 at 0.6937 0.0000 0.8009; neighbours 8 S at 2.69–3.65 Å
Dy ×2 at 0.5008 0.5000 0.0058; neighbours 6 S at 2.64–2.72 Å
Dy ×2 at 0.8863 0.0000 0.5679; neighbours 6 S at 2.65–2.76 Å
Mg ×2 at 0.6145 0.5000 0.4223; neighbours 6 S at 2.52–2.64 Å
S ×2 at 0.7564 0.5000 0.6399; neighbours 1 Mg at 2.64 Å, 4 Dy at 2.76–2.89 Å
S ×2 at 0.7318 0.0000 0.3527; neighbours 2 Mg at 2.64 Å, 3 Dy at 2.69–2.85 Å
S ×2 at 0.6621 0.0000 0.0511; neighbours 5 Dy at 2.72–2.98 Å
S ×2 at 0.8403 0.5000 0.9482; neighbours 5 Dy at 2.71–3.07 Å
S ×2 at 0.9645 0.0000 0.2239; neighbours 1 Mg at 2.52 Å, 3 Dy at 2.64–2.70 Å
S ×2 at 0.5378 0.5000 0.7852; neighbours 4 Dy at 2.67–2.69 Å
S ×2 at 0.5035 0.0000 0.4959; neighbours 2 Mg at 2.62 Å, 4 Dy at 2.65–3.65 Å
Volume 260.2 Å³ per formula unit, formation energy -27.20 eV per formula unit